Crystal structures (computed, from a machine-learned potential, ±0.05 eV/atom)

SrF3
Space group R3m (No. 160), 12 atoms in the conventional cell
Cell: a = 4.341 Å, c = 9.407 Å
Sr ×3; neighbours 14 F at 2.47–3.08 Å
F ×3; neighbours 4 Sr at 2.47–2.59 Å
F ×3; neighbours 4 Sr at 2.54–2.58 Å
F ×3; neighbours 6 Sr at 2.84–3.08 Å
Volume 51.2 Å³ per formula unit, formation energy -2.963 eV/atom

Cr2Zr2F3
Space group P1 (No. 1), 14 atoms in the conventional cell
Cell: a = 5.873 Å, b = 6.080 Å, c = 6.319 Å, α = 98.74 °, β = 102.16 °, γ = 102.87 °
Zr ×1; neighbours 4 F at 2.14–2.26 Å
Zr ×1; neighbours 3 F at 2.08–2.25 Å
Zr ×1; neighbours 3 F at 2.15–2.21 Å
Zr ×1; neighbours 2 F at 2.11–2.22 Å
Cr ×1; neighbours 3 F at 1.97–2.28 Å
Cr ×1; neighbours 1 Cr at 2.02 Å, 1 F at 2.05 Å
Cr ×1; neighbours 1 Cr at 2.02 Å
Cr ×1; neighbours 2 F at 1.98–2.03 Å
F ×1; neighbours 3 Zr at 2.11–2.25 Å
F ×1; neighbours 1 Cr at 2.03 Å, 2 Zr at 2.15–2.26 Å
F ×1; neighbours 2 Cr at 1.97 Å, 1 Zr at 2.17 Å
F ×1; neighbours 1 Cr at 2.01 Å, 2 Zr at 2.18–2.23 Å
F ×1; neighbours 2 Zr at 2.08–2.14 Å
F ×1; neighbours 2 Cr at 2.05–2.28 Å, 2 Zr at 2.18–2.22 Å
Volume 105.2 Å³ per formula unit, formation energy -1.473 eV/atom

CePr3
Space group I4/mmm (No. 139), 8 atoms in the conventional cell
Cell: a = 5.108 Å, c = 10.245 Å
Ce ×2; neighbours 12 Pr at 3.61 Å
Pr ×4; neighbours 8 Pr at 3.61 Å, 4 Ce at 3.62 Å
Pr ×2; neighbours 4 Ce at 3.61 Å, 8 Pr at 3.62 Å
Volume 133.6 Å³ per formula unit, formation energy 0.026 eV/atom

BaDyFe4O7
Space group C2 (No. 5), 26 atoms in the conventional cell
Cell: a = 8.647 Å, b = 9.203 Å, c = 6.131 Å, β = 133.47 °
Ba ×2; neighbours 10 O at 2.69–3.63 Å
Dy ×2; neighbours 6 O at 2.23–2.29 Å
Fe ×4; neighbours 4 O at 1.92–2.03 Å
Fe ×4; neighbours 4 O at 1.96–2.04 Å
O ×4; neighbours 2 Fe at 1.92–1.97 Å, 1 Dy at 2.25 Å, 1 Ba at 2.71 Å
O ×4; neighbours 2 Fe at 1.92–1.98 Å, 1 Dy at 2.26 Å, 2 Ba at 2.69–3.63 Å
O ×2; neighbours 2 Fe at 1.96 Å, 1 Dy at 2.23 Å, 2 Ba at 3.07 Å
O ×2; neighbours 2 Fe at 1.93 Å, 1 Dy at 2.29 Å, 2 Ba at 3.14 Å
O ×2; neighbours 4 Fe at 2.03–2.04 Å
Volume 177.1 Å³ per formula unit, formation energy -2.204 eV/atom

Nb12InSn3
Space group Pmmm (No. 47), 16 atoms in the conventional cell
Cell: a = 5.274 Å, b = 5.279 Å, c = 10.543 Å
Nb ×2; neighbours 10 Nb at 2.63–3.24 Å, 2 In at 2.95 Å, 2 Sn at 2.95 Å
Nb ×2; neighbours 10 Nb at 2.63–3.23 Å, 4 Sn at 2.94 Å
Nb ×4; neighbours 10 Nb at 2.62–3.24 Å, 3 Sn at 2.94 Å, 1 In at 2.96 Å
Nb ×2; neighbours 10 Nb at 2.63–3.23 Å, 2 Sn at 2.95 Å, 2 In at 2.95 Å
Nb ×2; neighbours 10 Nb at 2.63–3.23 Å, 4 Sn at 2.94 Å
In ×1; neighbours 12 Nb at 2.95 Å
Sn ×1; neighbours 12 Nb at 2.94 Å
Sn ×2; neighbours 12 Nb at 2.94 Å
Volume 293.6 Å³ per formula unit, formation energy -0.213 eV/atom

BaCa2I6
Space group C2/c (No. 15), 36 atoms in the conventional cell
Cell: a = 24.048 Å, b = 7.647 Å, c = 8.225 Å, β = 90.13 °
Ba ×4; neighbours 8 I at 3.40–3.71 Å
Ca ×8; neighbours 6 I at 2.97–3.25 Å
I ×8; neighbours 1 Ca at 2.97 Å, 2 Ba at 3.40–3.54 Å
I ×8; neighbours 2 Ca at 3.16–3.25 Å, 2 Ba at 3.67–3.71 Å
I ×8; neighbours 3 Ca at 3.07–3.21 Å
Volume 378.1 Å³ per formula unit, formation energy -1.861 eV/atom